Crystal structures of CoP2O4 (calculated, ±7 meV/atom)

a) Pmma, 132.7 Å³ per formula unit, energy above the lowest 0 meV/atom
   Co: 6 O at 1.99–2.16 Å
   P: 2 O at 1.51 Å
   P: 2 O at 1.52 Å
   O: 1 P at 1.51 Å, 1 Co at 1.99 Å
   O: 1 P at 1.52 Å, 2 Co at 2.16 Å
b) P2/c, 132.8 Å³ per formula unit, energy above the lowest 0 meV/atom
   Co: 6 O at 1.99–2.17 Å
   P: 2 O at 1.51 Å
   P: 2 O at 1.52 Å
   O: 1 P at 1.52 Å, 2 Co at 2.16 Å
   O: 1 P at 1.51 Å, 1 Co at 1.99 Å